# Crystal structures (calculated, ±5 kJ/mol per atom)

Ba5Pb3
Space group I4/mcm (No. 140), 32 atoms in the conventional cell
Cell: a = 9.027 Å, c = 16.877 Å
Ba ×16 at 0.6758 0.1758 0.3569
Ba ×4 at 0.0000 0.0000 0.5000
Pb ×8 at 0.1202 0.3798 0.0000
Pb ×4 at 0.0000 0.0000 0.2500
Volume 343.8 Å³ per formula unit, formation energy -546 kJ/mol

Ba3Pb5
Space group Cmcm (No. 63), 32 atoms in the conventional cell
Cell: a = 11.049 Å, b = 8.990 Å, c = 11.255 Å
Ba ×4 at 0.5000 0.8658 0.2500
Ba ×8 at 0.7069 0.5000 0.0000
Pb ×8 at 0.7015 0.2160 0.2500
Pb ×8 at 0.5000 0.1958 0.0541
Pb ×4 at 0.5000 0.5340 0.7500
Volume 279.5 Å³ per formula unit, formation energy -519 kJ/mol

* * *

# Crystal structure (±1.2 kcal/mol per atom)

BaTl2Pb
Space group Cm (No. 8), 8 atoms in the conventional cell
Cell: a = 9.662 Å, b = 4.793 Å, c = 6.059 Å, β = 110.41 °
Ba ×2 at 0.0023 0.0000 0.8828
Tl ×2 at 0.7626 0.0000 0.2000
Tl ×2 at 0.9954 0.5000 0.3576
Pb ×2 at 0.7397 0.5000 0.5596
Volume 131.5 Å³ per formula unit, formation energy -36 kcal/mol